# Lowest-energy products of mixtures of solids, 0 K (computed, from a machine-learned potential)

ErN + Ca3N2: no products of lower energy found
EuF2 + RuF4 ⟶ EuF3 + RuF3   -59 ± 1.3 kcal/mol
SnCl2 + Mo: no products of lower energy found
3 K2O + WO2 ⟶ 2 K + K4WO5   -94 ± 5 kcal/mol
CaO + 3 CuO ⟶ CaCu3O4   -1 ± 3 kcal/mol
SrTe + Na: no products of lower energy found
2 SbCl3 + 3 Sr ⟶ 2 Sb + 3 SrCl2   -414 ± 5 kcal/mol
MgS + Bi2S3: no products of lower energy found


ErN + GaN: no products of lower energy found

BeO + Ac2O3: no products of lower energy found


ErN + Mg: no products of lower energy found

CaF2 + RhF3: no products of lower energy found

Gd2S3 + Sb2S3: no products of lower energy found

TbN + YN: no products of lower energy found


# Bond lengths by coordination number

bond  neighbours  average length, median (Å)  average length, middle 80% (Å)  crystals  example
Er–N  6           2.42                        2.33–2.43                       6         Er2Si4CN6


# Lowest-energy products of mixtures of solids, 0 K

ErN + 2 Hf → Er + Hf2N   −1 ± 8 kcal/mol
EuTe + Ru: no products of lower energy found
Ir2S3 + Yb2S3: no products of lower energy found
5 RuBr3 + 3 Ta → 5 Ru + 3 TaBr5   −251 ± 10 kcal/mol
RhCl3 + CsCl: no products of lower energy found
HfF4 + Pd: no products of lower energy found


# Ba2MgErNbO6 polymorphs (±7 kJ/mol)

1) P1, 164.2 Å³ per formula unit, energy above the lowest 0.0 kJ/mol
   Ba: 9 O at 2.66–3.34 Å
   Er: 6 O at 2.18–2.35 Å
   Mg: 5 O at 2.07–2.23 Å
   Nb: 6 O at 2.04–2.23 Å
   O: 0 to 1 Mg at 2.07–2.23 Å, 1 Nb at 2.04–2.23 Å, 1 Er at 2.18–2.35 Å, 3 Ba at 2.66–3.34 Å
2) Immm, 165.9 Å³ per formula unit, energy above the lowest 221.5 kJ/mol
   Ba: 12 O at 2.86–3.46 Å
   Er: 6 O at 2.16–2.39 Å
   Mg: 4 O at 1.99 Å
   Nb: 6 O at 2.11–2.19 Å
   O: 0 to 1 Mg at 1.99 Å, 1 Nb at 2.11–2.19 Å, 1 Er at 2.16–2.39 Å, 4 Ba at 2.86–3.46 Å


# ErNbO4 polymorphs (±7 meV/atom)

A) P2/c, 71.5 Å³ per formula unit, relative energy 0 meV/atom; a = 5.067 Å, b = 5.387 Å, c = 5.271 Å, β = 96.1 °
   Er (0.500, 0.241, 0.250): 8 O at 2.28–2.43 Å
   Nb (0.000, 0.702, 0.250): 6 O at 1.85–2.24 Å
   O (0.751, 0.921, 0.096): 1 Nb at 1.85 Å, 2 Er at 2.28–2.34 Å
   O (0.763, 0.440, 0.985): 2 Nb at 1.97–2.24 Å, 2 Er at 2.30–2.43 Å
B) C2/c, 71.8 Å³ per formula unit, relative energy 0 meV/atom; a = 6.959 Å, b = 10.867 Å, c = 5.038 Å, β = 131.1 °
   Er (0.500, 0.371, 0.750): 8 O at 2.29–2.40 Å
   Nb (0.000, 0.396, 0.750): 6 O at 1.85–2.37 Å
   O (0.754, 0.469, 0.289): 2 Nb at 1.93–2.37 Å, 2 Er at 2.30–2.40 Å
   O (0.158, 0.289, 0.659): 1 Nb at 1.85 Å, 2 Er at 2.29–2.35 Å


# NdEr3Fe34 polymorphs

1) Cm, 515.2 Å³ per formula unit, relative energy 0 meV/atom
   Nd: 19 Fe at 3.02–3.28 Å, 1 Er at 3.97 Å
   Er: 19 Fe at 2.99–3.26 Å, 0 to 1 Er at 3.98 Å, 0 to 1 Nd at 3.97 Å
   Fe: 9 to 13 Fe at 2.39–3.52 Å, 0 to 3 Er at 2.99–3.26 Å, 0 to 2 Nd at 3.02–3.28 Å

2) P-6m2, 515.2 Å³ per formula unit, relative energy 0 meV/atom
   Nd: 20 Fe at 2.96–3.22 Å
   Er: 18 to 20 Fe at 2.95–3.30 Å, 0 to 2 Er at 4.14 Å
   Fe: 9 to 13 Fe at 2.36–3.51 Å, 0 to 3 Er at 2.95–3.30 Å, 0 to 1 Nd at 2.96–3.22 Å